Crystal structures (computed, from a machine-learned potential, ±3 kJ/mol per atom)

### Ba2SmBiO6
Space group Pn-3 (No. 201), 40 atoms in the conventional cell, origin choice 2
Cell: a = 8.633 Å
Ba ×2 at 0.2500 0.2500 0.2500; neighbours 12 O at 3.05 Å
Ba ×6 at 0.7500 0.7500 0.2500; neighbours 12 O at 2.81–3.30 Å
Sm ×4 at 0.0000 0.0000 0.0000; neighbours 6 O at 2.26 Å
Bi ×4 at 0.5000 0.5000 0.5000; neighbours 6 O at 2.08 Å
O ×24 at 0.9807 0.0213 0.2605; neighbours 1 Bi at 2.08 Å, 1 Sm at 2.26 Å, 4 Ba at 2.81–3.30 Å
Volume 160.9 Å³ per formula unit, formation energy -2579 kJ/mol
Same arrangement of atoms: Ba2NdNbO6, Ba2CaWO6, Ba2GdWO6, Sr2SmSbO6

### CoNb4Se8
Space group P6_3/mmc (No. 194), 26 atoms in the conventional cell
Cell: a = 6.893 Å, c = 12.324 Å
Nb ×2 at 0.0000 0.0000 0.7500; neighbours 6 Se at 2.59 Å
Nb ×6 at 0.0174 0.5087 0.7500; neighbours 6 Se at 2.56–2.61 Å
Co ×2 at 0.0000 0.0000 0.0000; neighbours 6 Se at 2.47 Å
Se ×4 at 0.6667 0.3333 0.3909; neighbours 3 Nb at 2.56 Å
Se ×12 at 0.8317 0.6634 0.8828; neighbours 1 Co at 2.47 Å, 3 Nb at 2.59–2.61 Å
Volume 253.6 Å³ per formula unit, formation energy -1199 kJ/mol
Same arrangement of atoms: MnNb4S8, CrTa4Se8, FeNb4Se8, CrNb4S8

### MgCo5Fe3O16
Space group P1 (No. 1), 25 atoms in the conventional cell
Cell: a = 5.518 Å, b = 5.543 Å, c = 8.721 Å, α = 88.79 °, β = 89.20 °, γ = 60.76 °
Mg ×1 at 0.8221 0.8204 0.5545; neighbours 6 O at 1.93–2.08 Å
Fe ×1 at 0.6622 0.1775 0.8019; neighbours 6 O at 1.79–1.94 Å
Fe ×1 at 0.8401 0.3304 0.2878; neighbours 6 O at 1.82–1.91 Å
Fe ×1 at 0.8367 0.8337 0.2641; neighbours 6 O at 1.82–1.95 Å
Co ×1 at 0.1686 0.1634 0.7957; neighbours 6 O at 1.84–1.90 Å
Co ×1 at 0.3314 0.3363 0.5181; neighbours 6 O at 1.89–1.94 Å
Co ×1 at 0.1760 0.6598 0.7991; neighbours 6 O at 1.81–1.91 Å
Co ×1 at 0.3363 0.8358 0.2874; neighbours 6 O at 1.88–1.91 Å
Co ×1 at 0.6590 0.6671 0.0133; neighbours 6 O at 1.86–1.89 Å
O ×1 at 0.1615 0.1729 0.3975; neighbours 1 Fe at 1.82 Å, 2 Co at 1.91–1.92 Å
O ×1 at 0.0442 0.4797 0.6672; neighbours 3 Co at 1.89–1.90 Å, 1 Mg at 1.93 Å
O ×1 at 0.3373 0.3239 0.9069; neighbours 1 Fe at 1.81 Å, 2 Co at 1.86 Å
O ×1 at 0.9935 0.9976 0.6858; neighbours 1 Fe at 1.89 Å, 2 Co at 1.90 Å, 1 Mg at 2.04 Å
O ×1 at 0.0071 0.0089 0.1723; neighbours 2 Fe at 1.82–1.87 Å, 1 Co at 1.88 Å
O ×1 at 0.1486 0.6769 0.4005; neighbours 2 Co at 1.91–1.93 Å, 1 Fe at 1.92 Å, 1 Mg at 2.06 Å
O ×1 at 0.4805 0.0440 0.6653; neighbours 2 Co at 1.89 Å, 1 Mg at 1.93 Å, 1 Fe at 1.94 Å
O ×1 at 0.4852 0.4805 0.6629; neighbours 1 Fe at 1.89 Å, 2 Co at 1.91 Å
O ×1 at 0.3292 0.8310 0.9022; neighbours 3 Co at 1.81–1.86 Å
O ×1 at 0.6715 0.1516 0.3988; neighbours 2 Fe at 1.90–1.95 Å, 1 Co at 1.94 Å, 1 Mg at 2.08 Å
O ×1 at 0.5213 0.5184 0.1649; neighbours 2 Co at 1.88 Å, 1 Fe at 1.88 Å
O ×1 at 0.5218 0.9608 0.1513; neighbours 1 Fe at 1.82 Å, 2 Co at 1.88 Å
O ×1 at 0.6750 0.6672 0.3940; neighbours 1 Co at 1.88 Å, 2 Fe at 1.89–1.91 Å, 1 Mg at 2.02 Å
O ×1 at 0.8303 0.3304 0.9053; neighbours 1 Fe at 1.79 Å, 2 Co at 1.89 Å
O ×1 at 0.9631 0.5207 0.1492; neighbours 2 Fe at 1.84–1.91 Å, 1 Co at 1.89 Å
O ×1 at 0.8309 0.8342 0.9009; neighbours 1 Fe at 1.86 Å, 2 Co at 1.87 Å
Volume 232.7 Å³ per formula unit, formation energy -3059 kJ/mol